Relaxed crystal structures (computed, ±5 kJ/mol per atom)

MgSm2Nb2O8
Space group C2 (No. 5), 26 atoms in the conventional cell
Cell: a = 7.623 Å, b = 11.266 Å, c = 5.317 Å, β = 133.46 °
Sm ×2 at 0.0000 0.3839 0.5000; neighbours 8 O at 2.36–2.52 Å
Sm ×2 at 0.0000 0.6404 0.0000; neighbours 8 O at 2.31–2.72 Å
Mg ×2 at 0.5000 0.5901 0.5000; neighbours 6 O at 2.04–2.18 Å
Nb ×2 at 0.5000 0.3519 0.5000; neighbours 6 O at 1.88–2.86 Å
Nb ×2 at 0.5000 0.5986 0.0000; neighbours 6 O at 1.92–2.41 Å
O ×4 at 0.7024 0.4715 0.9027; neighbours 1 Mg at 2.05 Å, 2 Nb at 2.06–2.41 Å, 2 Sm at 2.51–2.72 Å
O ×4 at 0.2371 0.5463 0.5311; neighbours 1 Nb at 1.92 Å, 1 Mg at 2.18 Å, 2 Sm at 2.31–2.50 Å
O ×4 at 0.3174 0.2920 0.5891; neighbours 1 Nb at 1.88 Å, 2 Sm at 2.33–2.36 Å
O ×4 at 0.6599 0.7077 0.8978; neighbours 1 Mg at 2.04 Å, 2 Nb at 2.05–2.86 Å, 2 Sm at 2.38–2.52 Å
Volume 165.7 Å³ per formula unit, formation energy -3701 kJ/mol

---

Zr2Ni21B6
Space group Fm-3m (No. 225), 116 atoms in the conventional cell
Cell: a = 10.540 Å
Zr ×8 at 0.7500 0.7500 0.7500; neighbours 16 Ni at 2.48–2.90 Å
Ni ×4 at 0.5000 0.5000 0.0000; neighbours 12 Ni at 2.53 Å
Ni ×32 at 0.8860 0.8860 0.6140; neighbours 3 B at 2.10 Å, 9 Ni at 2.40–2.64 Å, 1 Zr at 2.48 Å
Ni ×48 at 0.6695 0.1695 0.5000; neighbours 2 B at 2.07 Å, 10 Ni at 2.40–2.64 Å, 2 Zr at 2.90 Å
B ×24 at 0.5000 0.5000 0.7314; neighbours 8 Ni at 2.07–2.10 Å
Volume 292.7 Å³ per formula unit, formation energy -1043 kJ/mol

---

Li2La3NdSb2O12
Space group P1 (No. 1), 20 atoms in the conventional cell
Cell: a = 5.562 Å, b = 5.733 Å, c = 7.881 Å, α = 89.97 °, β = 89.61 °, γ = 89.81 °
Li ×1 at 0.5034 0.0021 0.5030; neighbours 6 O at 2.09–2.20 Å
Li ×1 at 0.9973 0.5009 0.9976; neighbours 6 O at 2.07–2.18 Å
La ×1 at 0.5118 0.4477 0.2508; neighbours 10 O at 2.40–3.35 Å, 1 Sb at 3.25 Å
La ×1 at 0.9888 0.9501 0.2499; neighbours 10 O at 2.40–3.36 Å, 1 Sb at 3.25 Å
La ×1 at 0.4883 0.5519 0.7489; neighbours 10 O at 2.41–3.37 Å, 1 Sb at 3.23 Å
Nd ×1 at 0.0131 0.0573 0.7520; neighbours 9 O at 2.35–3.30 Å, 1 Sb at 3.22 Å
Sb ×1 at 0.9985 0.5003 0.5019; neighbours 6 O at 1.97–1.99 Å, 1 Nd at 3.22 Å, 1 La at 3.25 Å
Sb ×1 at 0.5016 0.9999 0.9978; neighbours 6 O at 1.97 Å, 2 La at 3.23–3.25 Å
O ×1 at 0.9121 0.4650 0.7431; neighbours 1 Sb at 1.97 Å, 1 Li at 2.07 Å, 1 Nd at 2.40 Å, 2 La at 2.41–3.25 Å
O ×1 at 0.4134 0.0245 0.2402; neighbours 1 Sb at 1.97 Å, 1 Li at 2.14 Å, 4 La at 2.40–3.35 Å
O ×1 at 0.0875 0.5280 0.2598; neighbours 1 Sb at 1.97 Å, 1 Li at 2.14 Å, 4 La at 2.40–3.36 Å
O ×1 at 0.5999 0.9740 0.7577; neighbours 1 Sb at 1.97 Å, 1 Li at 2.09 Å, 2 Nd at 2.35–3.30 Å, 2 La at 2.50–3.37 Å
O ×1 at 0.7109 0.6918 0.4574; neighbours 1 Sb at 1.97 Å, 1 Li at 2.15 Å, 3 La at 2.42–2.72 Å
O ×1 at 0.2139 0.8101 0.9496; neighbours 1 Sb at 1.98 Å, 1 Li at 2.18 Å, 1 Nd at 2.39 Å, 2 La at 2.64–2.79 Å
O ×1 at 0.2837 0.3043 0.5450; neighbours 1 Sb at 1.97 Å, 1 Li at 2.14 Å, 2 La at 2.44–2.76 Å, 1 Nd at 2.63 Å
O ×1 at 0.7866 0.1935 0.0426; neighbours 1 Sb at 1.97 Å, 1 Li at 2.15 Å, 2 La at 2.43–2.67 Å, 1 Nd at 2.72 Å
O ×1 at 0.8082 0.2165 0.4528; neighbours 1 Sb at 1.98 Å, 1 Li at 2.13 Å, 2 La at 2.42–2.65 Å, 1 Nd at 2.78 Å
O ×1 at 0.3064 0.2811 0.9493; neighbours 1 Sb at 1.98 Å, 1 Li at 2.16 Å, 2 La at 2.43–2.81 Å, 1 Nd at 2.60 Å
O ×1 at 0.1846 0.7864 0.5535; neighbours 1 Sb at 1.99 Å, 1 Li at 2.20 Å, 1 Nd at 2.40 Å, 2 La at 2.66–2.80 Å
O ×1 at 0.6901 0.7147 0.0473; neighbours 1 Sb at 1.98 Å, 1 Li at 2.13 Å, 3 La at 2.43–2.78 Å
Volume 251.3 Å³ per formula unit, formation energy -5669 kJ/mol